Crystal structures (computed, ±0.07 eV/atom)

### PbBrO
Space group Cmc2_1 (No. 36), 24 atoms in the conventional cell
Cell: a = 3.683 Å, b = 15.198 Å, c = 9.945 Å
Pb ×4 at 0.5000 0.2069 0.4024; neighbours 3 O at 2.29 Å, 4 Br at 3.47–3.50 Å
Pb ×4 at 0.0000 0.9313 0.1031; neighbours 3 O at 2.10–2.16 Å, 3 Br at 2.61–2.83 Å
Br ×4 at 0.0000 0.9002 0.6558; neighbours 3 Pb at 2.61–3.47 Å
Br ×4 at 0.5000 0.1062 0.8109; neighbours 4 Pb at 2.83–3.50 Å
O ×4 at 0.5000 0.2996 0.0385; neighbours 3 Pb at 2.10–2.29 Å
O ×4 at 0.5000 0.0667 0.4891; neighbours 3 Pb at 2.16–2.30 Å
Volume 69.6 Å³ per formula unit, formation energy -0.750 eV/atom

### KH13CNBrO7
Space group P2_1/c (No. 14), 96 atoms in the conventional cell
Cell: a = 7.350 Å, b = 12.879 Å, c = 13.121 Å, β = 122.59 °
K ×4 at 0.3658 0.5073 0.1151; neighbours 9 O at 2.71–3.31 Å
H ×4 at 0.7447 0.8897 0.8213; neighbours 1 O at 0.98 Å
H ×4 at 0.9508 0.6596 0.3365; neighbours 1 O at 0.98 Å
H ×4 at 0.0554 0.8177 0.6125; neighbours 1 O at 0.98 Å
H ×4 at 0.0238 0.6353 0.6660; neighbours 1 C at 1.09 Å
H ×4 at 0.3458 0.2656 0.1925; neighbours 1 O at 0.97 Å
H ×4 at 0.3217 0.1886 0.5073; neighbours 1 O at 0.97 Å
H ×4 at 0.2100 0.3613 0.3219; neighbours 1 C at 1.08 Å
H ×4 at 0.8809 0.5181 0.6541; neighbours 1 C at 1.09 Å
H ×4 at 0.7935 0.2654 0.9221; neighbours 1 O at 0.97 Å
H ×4 at 0.5792 0.2299 0.7269; neighbours 1 O at 0.97 Å
H ×4 at 0.5078 0.5836 0.3870; neighbours 1 O at 0.97 Å
H ×4 at 0.6195 0.0227 0.9092; neighbours 1 O at 0.97 Å
H ×4 at 0.7539 0.8395 0.6270; neighbours 1 O at 0.97 Å
C ×4 at 0.0704 0.0948 0.8050; neighbours 3 H at 1.08 Å, 1 N at 1.48 Å
Br ×4 at 0.3184 0.6674 0.4674
N ×4 at 0.0722 0.5780 0.8272; neighbours 2 O at 1.22 Å, 1 C at 1.48 Å
O ×4 at 0.4176 0.4600 0.6395; neighbours 2 H at 0.97 Å, 1 K at 2.75 Å
O ×4 at 0.2058 0.3439 0.7184; neighbours 2 H at 0.98 Å, 1 K at 3.31 Å
O ×4 at 0.4403 0.3037 0.1754; neighbours 2 H at 0.97 Å, 1 K at 2.71 Å
O ×4 at 0.7935 0.3046 0.8590; neighbours 2 H at 0.97 Å, 1 K at 2.79 Å
O ×4 at 0.9891 0.9273 0.3867; neighbours 1 N at 1.23 Å, 2 K at 2.79–2.90 Å
O ×4 at 0.7857 0.8489 0.5649; neighbours 2 H at 0.97 Å, 1 K at 2.85 Å
O ×4 at 0.7343 0.0685 0.6289; neighbours 1 N at 1.22 Å, 2 K at 2.79–2.98 Å
Volume 261.6 Å³ per formula unit, formation energy -0.923 eV/atom

### Ca4Au5Cd3
Space group Pm (No. 6), 12 atoms in the conventional cell
Cell: a = 7.282 Å, b = 4.302 Å, c = 8.671 Å, β = 90.42 °
Ca ×1 at 0.5419 0.5000 0.8135; neighbours 6 Au at 3.06–3.36 Å, 5 Cd at 3.34–3.62 Å, 6 Ca at 3.80–4.30 Å
Ca ×1 at 0.0372 0.5000 0.6768; neighbours 6 Au at 3.04–3.53 Å, 5 Cd at 3.37–3.42 Å, 6 Ca at 3.79–4.30 Å
Ca ×1 at 0.4643 0.0000 0.1906; neighbours 7 Au at 3.06–3.29 Å, 4 Cd at 3.28–3.64 Å, 6 Ca at 3.69–4.30 Å
Ca ×1 at 0.9456 0.0000 0.3251; neighbours 7 Au at 3.04–3.23 Å, 4 Cd at 3.40–3.64 Å, 6 Ca at 3.69–4.30 Å
Cd ×1 at 0.1433 0.5000 0.0613; neighbours 4 Au at 2.79–2.90 Å, 2 Cd at 3.14 Å, 6 Ca at 3.36–3.62 Å
Cd ×1 at 0.3636 0.0000 0.5587; neighbours 6 Au at 2.82–3.16 Å, 6 Ca at 3.28–3.64 Å
Cd ×1 at 0.8627 0.0000 0.9393; neighbours 4 Au at 2.79–2.89 Å, 2 Cd at 3.14 Å, 6 Ca at 3.35–3.64 Å
Au ×1 at 0.7522 0.5000 0.1250; neighbours 3 Cd at 2.81–2.90 Å, 1 Au at 2.82 Å, 5 Ca at 3.06–3.10 Å
Au ×1 at 0.2492 0.5000 0.3717; neighbours 3 Cd at 2.79–2.82 Å, 1 Au at 2.93 Å, 5 Ca at 3.07–3.11 Å
Au ×1 at 0.2497 0.0000 0.8695; neighbours 4 Cd at 2.82–2.89 Å, 5 Ca at 3.07–3.18 Å
Au ×1 at 0.7461 0.0000 0.6324; neighbours 2 Cd at 2.79–2.85 Å, 2 Au at 2.84 Å, 5 Ca at 3.04 Å
Au ×1 at 0.6441 0.5000 0.4362; neighbours 4 Au at 2.82–2.93 Å, 2 Cd at 3.16 Å, 6 Ca at 3.23–3.53 Å
Volume 271.7 Å³ per formula unit, formation energy -0.578 eV/atom

### PrThCN
Space group R3m (No. 160), 12 atoms in the conventional cell
Cell: a = 3.719 Å, c = 18.093 Å
Pr ×3 at 0.6667 0.3333 0.0846; neighbours 3 N at 2.65 Å, 3 C at 2.68 Å
Th ×3 at 0.0000 0.0000 0.2504; neighbours 3 C at 2.57 Å, 3 N at 2.59 Å
C ×3 at 0.6667 0.3333 0.3288; neighbours 3 Th at 2.57 Å, 3 Pr at 2.68 Å
N ×3 at 0.3333 0.6667 0.1704; neighbours 3 Th at 2.59 Å, 3 Pr at 2.65 Å
Volume 72.2 Å³ per formula unit, formation energy -0.967 eV/atom


Crystal structures (±0.05 eV per atom)

### PmErAl2
Space group Fm-3m (No. 225), 16 atoms in the conventional cell
Cell: a = 7.174 Å
Pm ×4 at 0.5000 0.0000 0.5000; neighbours 8 Al at 3.11 Å, 6 Er at 3.59 Å
Er ×4 at 0.0000 0.0000 0.5000; neighbours 8 Al at 3.11 Å, 6 Pm at 3.59 Å
Al ×8 at 0.7500 0.2500 0.2500; neighbours 4 Er at 3.11 Å, 4 Pm at 3.11 Å
Volume 92.3 Å³ per formula unit, formation energy -1.83 eV per formula unit

---

### ZnPrSbO
Space group P4/nmm (No. 129), 8 atoms in the conventional cell, origin choice 2
Cell: a = 4.157 Å, c = 9.363 Å
Pr ×2 at 0.2500 0.2500 0.1193; neighbours 4 O at 2.36 Å, 5 Sb at 3.47–4.07 Å
Zn ×2 at 0.7500 0.2500 0.5000; neighbours 4 Sb at 2.70 Å, 4 Zn at 2.94 Å
Sb ×2 at 0.2500 0.2500 0.6842; neighbours 4 Zn at 2.70 Å, 5 Pr at 3.47–4.07 Å
O ×2 at 0.7500 0.2500 0.0000; neighbours 4 Pr at 2.36 Å
Volume 80.9 Å³ per formula unit, formation energy -7.68 eV per formula unit

---

### PbV2P2O10
Space group P2_1/c (No. 14), 60 atoms in the conventional cell
Cell: a = 5.209 Å, b = 8.595 Å, c = 16.693 Å, β = 91.06 °
V ×4 at 0.1403 0.3412 0.5668; neighbours 5 O at 1.60–2.00 Å
V ×4 at 0.4573 0.5375 0.8482; neighbours 6 O at 1.61–2.35 Å
P ×4 at 0.3721 0.5836 0.3223; neighbours 4 O at 1.53 Å
P ×4 at 0.6391 0.2783 0.9801; neighbours 4 O at 1.51–1.56 Å
Pb ×4 at 0.9382 0.3052 0.3194; neighbours 7 O at 2.47–2.82 Å
O ×4 at 0.6801 0.9874 0.2533; neighbours 1 P at 1.53 Å, 1 V at 1.99 Å, 1 Pb at 2.82 Å
O ×4 at 0.3714 0.4666 0.6385; neighbours 1 P at 1.54 Å, 1 V at 2.00 Å, 1 Pb at 2.64 Å
O ×4 at 0.4004 0.3223 0.4863; neighbours 1 P at 1.52 Å, 1 V at 1.93 Å
O ×4 at 0.7924 0.9483 0.6872; neighbours 1 V at 1.61 Å, 1 Pb at 2.59 Å
O ×4 at 0.1750 0.3228 0.1109; neighbours 2 V at 1.60–2.35 Å
O ×4 at 0.6216 0.2560 0.2011; neighbours 1 P at 1.53 Å, 1 V at 2.00 Å, 1 Pb at 2.58 Å
O ×4 at 0.1144 0.8245 0.0236; neighbours 1 P at 1.56 Å, 1 V at 2.00 Å, 1 Pb at 2.65 Å
O ×4 at 0.3600 0.6419 0.1034; neighbours 1 P at 1.55 Å, 1 V at 1.98 Å, 1 Pb at 2.47 Å
O ×4 at 0.1434 0.9482 0.8765; neighbours 1 P at 1.53 Å, 1 V at 2.00 Å, 1 Pb at 2.55 Å
O ×4 at 0.6612 0.1050 0.5474; neighbours 1 P at 1.51 Å, 1 V at 1.95 Å
Volume 186.8 Å³ per formula unit, formation energy -36.20 eV per formula unit

---

### MnFe3P4O16
Space group Pm (No. 6), 24 atoms in the conventional cell
Cell: a = 4.757 Å, b = 5.782 Å, c = 9.727 Å, β = 90.47 °
Mn ×1 at 0.9294 0.0000 0.2800; neighbours 6 O at 1.85–2.24 Å
Fe ×1 at 0.5533 0.0000 0.7742; neighbours 6 O at 1.91–2.13 Å
Fe ×1 at 0.4441 0.5000 0.2238; neighbours 6 O at 1.92–2.13 Å
Fe ×1 at 0.0525 0.5000 0.7256; neighbours 6 O at 1.90–2.12 Å
P ×1 at 0.8952 0.5000 0.4075; neighbours 4 O at 1.50–1.56 Å
P ×1 at 0.6087 0.5000 0.9074; neighbours 4 O at 1.51–1.56 Å
P ×1 at 0.3957 0.0000 0.0954; neighbours 4 O at 1.51–1.55 Å
P ×1 at 0.1017 0.0000 0.5914; neighbours 4 O at 1.51–1.56 Å
O ×1 at 0.8348 0.5000 0.5596; neighbours 1 P at 1.51 Å, 1 Fe at 1.91 Å
O ×2 at 0.7433 0.2955 0.3331; neighbours 1 P at 1.56 Å, 1 Mn at 1.99 Å, 1 Fe at 2.13 Å
O ×1 at 0.7894 0.0000 0.6161; neighbours 1 P at 1.51 Å, 1 Fe at 1.91 Å
O ×1 at 0.7132 0.0000 0.1214; neighbours 1 P at 1.53 Å, 1 Mn at 1.85 Å
O ×2 at 0.7555 0.2944 0.8319; neighbours 1 P at 1.56 Å, 2 Fe at 2.03–2.12 Å
O ×1 at 0.6704 0.5000 0.0596; neighbours 1 P at 1.51 Å, 1 Fe at 1.93 Å
O ×1 at 0.3456 0.0000 0.9417; neighbours 1 P at 1.51 Å, 1 Fe at 1.91 Å
O ×2 at 0.2511 0.7925 0.1669; neighbours 1 P at 1.55 Å, 1 Fe at 2.00 Å, 1 Mn at 2.24 Å
O ×1 at 0.2957 0.5000 0.8812; neighbours 1 P at 1.51 Å, 1 Fe at 1.90 Å
O ×1 at 0.2067 0.5000 0.3822; neighbours 1 P at 1.50 Å, 1 Fe at 1.92 Å
O ×2 at 0.2522 0.7948 0.6657; neighbours 1 P at 1.56 Å, 2 Fe at 2.04–2.13 Å
O ×1 at 0.1597 0.0000 0.4379; neighbours 1 P at 1.52 Å, 1 Mn at 1.88 Å
Volume 267.5 Å³ per formula unit, formation energy -53.85 eV per formula unit

---

### Mg3W3As4O16
Space group P2_1/c (No. 14), 52 atoms in the conventional cell
Cell: a = 9.946 Å, b = 5.429 Å, c = 15.690 Å, β = 105.07 °
Mg ×4 at 0.6964 0.8643 0.2194; neighbours 4 O at 1.92–2.03 Å
Mg ×2 at 0.0000 0.0000 0.5000; neighbours 6 O at 1.99–2.11 Å
As ×4 at 0.9030 0.4924 0.3494; neighbours 3 O at 1.64–1.99 Å
As ×4 at 0.6587 0.8322 0.4223; neighbours 2 O at 1.74–1.87 Å
W ×4 at 0.8024 0.1342 0.6135; neighbours 5 O at 1.75–2.15 Å
W ×2 at 0.5000 0.5000 0.5000; neighbours 4 O at 1.83–2.02 Å
O ×4 at 0.2028 0.6578 0.2999; neighbours 1 W at 1.78 Å, 1 Mg at 1.95 Å
O ×4 at 0.1903 0.3990 0.9958; neighbours 1 As at 1.74 Å, 1 Mg at 1.99 Å, 1 W at 2.15 Å
O ×4 at 0.7400 0.6944 0.3388; neighbours 2 As at 1.87–1.93 Å, 1 Mg at 2.03 Å
O ×4 at 0.8090 0.6419 0.1722; neighbours 1 W at 1.75 Å, 1 Mg at 1.92 Å
O ×4 at 0.4548 0.1149 0.8863; neighbours 1 W at 1.83 Å, 1 Mg at 1.93 Å
O ×4 at 0.9003 0.1844 0.9337; neighbours 1 As at 1.64 Å, 1 Mg at 2.11 Å
O ×4 at 0.3643 0.7811 0.4604; neighbours 2 W at 1.82–2.02 Å
O ×4 at 0.9801 0.2141 0.6045; neighbours 1 W at 1.86 Å, 1 As at 1.99 Å, 1 Mg at 2.06 Å
Volume 409.1 Å³ per formula unit, formation energy -48.28 eV per formula unit

---

### Li4Ni5FeP6O24
Space group P1 (No. 1), 40 atoms in the conventional cell
Cell: a = 8.140 Å, b = 8.172 Å, c = 8.439 Å, α = 61.48 °, β = 62.04 °, γ = 63.65 °
Li ×1 at 0.7302 0.1506 0.3714; neighbours 5 O at 1.93–2.13 Å
Li ×1 at 0.2735 0.8495 0.6331; neighbours 5 O at 1.98–2.32 Å
Li ×1 at 0.5978 0.2435 0.8807; neighbours 5 O at 1.98–2.28 Å
Li ×1 at 0.8922 0.6338 0.2993; neighbours 3 O at 1.97–2.11 Å
Fe ×1 at 0.8589 0.8471 0.8459; neighbours 6 O at 1.85–2.15 Å
Ni ×1 at 0.0117 0.0046 0.9882; neighbours 6 O at 2.02–2.29 Å
Ni ×1 at 0.3687 0.3575 0.3466; neighbours 6 O at 1.96–2.10 Å
Ni ×1 at 0.4974 0.5024 0.4942; neighbours 6 O at 1.99–2.24 Å
Ni ×1 at 0.1360 0.1506 0.1512; neighbours 6 O at 1.84–2.11 Å
Ni ×1 at 0.6391 0.6326 0.6669; neighbours 6 O at 1.98–2.36 Å
P ×1 at 0.0721 0.7504 0.4524; neighbours 4 O at 1.52–1.58 Å
P ×1 at 0.4463 0.0468 0.7512; neighbours 4 O at 1.52–1.55 Å
P ×1 at 0.7554 0.4325 0.0343; neighbours 4 O at 1.51–1.57 Å
P ×1 at 0.2400 0.5490 0.9716; neighbours 4 O at 1.49–1.58 Å
P ×1 at 0.5490 0.9619 0.2491; neighbours 4 O at 1.51–1.58 Å
P ×1 at 0.9375 0.2516 0.5379; neighbours 4 O at 1.48–1.57 Å
O ×1 at 0.4609 0.8825 0.7039; neighbours 1 P at 1.52 Å, 1 Ni at 1.98 Å, 1 Li at 2.03 Å
O ×1 at 0.6802 0.4214 0.9074; neighbours 1 P at 1.51 Å, 1 Li at 1.98 Å, 1 Ni at 2.00 Å
O ×1 at 0.8891 0.7109 0.4890; neighbours 1 P at 1.52 Å, 1 Li at 1.97 Å, 1 Ni at 2.04 Å
O ×1 at 0.1064 0.9049 0.2439; neighbours 1 P at 1.58 Å, 2 Ni at 1.86–2.29 Å
O ×1 at 0.0527 0.8240 0.5978; neighbours 1 P at 1.53 Å, 1 Fe at 1.98 Å, 1 Li at 2.06 Å
O ×1 at 0.2500 0.5754 0.4516; neighbours 1 P at 1.52 Å, 2 Ni at 1.99–2.02 Å
O ×1 at 0.2435 0.0990 0.8928; neighbours 1 P at 1.53 Å, 2 Ni at 2.02–2.11 Å
O ×1 at 0.4787 0.2292 0.5731; neighbours 1 P at 1.55 Å, 1 Li at 2.03 Å, 2 Ni at 2.06–2.10 Å
O ×1 at 0.1165 0.4106 0.0648; neighbours 1 P at 1.53 Å, 1 Ni at 1.84 Å
O ×1 at 0.6133 0.4493 0.2290; neighbours 1 P at 1.53 Å, 2 Ni at 2.07–2.16 Å, 1 Li at 2.13 Å
O ×1 at 0.1028 0.7622 0.9130; neighbours 1 P at 1.58 Å, 1 Fe at 2.05 Å, 1 Li at 2.05 Å, 1 Ni at 2.08 Å
O ×1 at 0.4006 0.0692 0.1450; neighbours 1 P at 1.52 Å, 1 Ni at 1.93 Å, 1 Li at 2.28 Å
O ×1 at 0.6067 0.9933 0.8283; neighbours 1 P at 1.53 Å, 1 Fe at 1.90 Å, 1 Li at 2.25 Å
O ×1 at 0.9060 0.2272 0.0847; neighbours 1 P at 1.57 Å, 2 Ni at 1.95–2.02 Å, 1 Li at 2.10 Å
O ×1 at 0.3986 0.5213 0.7825; neighbours 1 P at 1.56 Å, 2 Ni at 2.13–2.24 Å, 2 Li at 2.16–2.32 Å
O ×1 at 0.8420 0.6006 0.9232; neighbours 1 P at 1.51 Å, 1 Fe at 1.85 Å
O ×1 at 0.5036 0.7793 0.4209; neighbours 1 P at 1.55 Å, 1 Li at 1.98 Å, 2 Ni at 2.06–2.36 Å
O ×1 at 0.7587 0.8896 0.1131; neighbours 1 P at 1.58 Å, 1 Li at 2.11 Å, 1 Fe at 2.15 Å, 1 Ni at 2.23 Å
O ×1 at 0.7561 0.4353 0.5343; neighbours 1 P at 1.57 Å, 2 Ni at 2.03–2.08 Å, 1 Li at 2.06 Å
O ×1 at 0.9380 0.1731 0.4066; neighbours 1 P at 1.52 Å, 1 Li at 1.94 Å, 1 Ni at 2.03 Å
O ×1 at 0.8998 0.1119 0.7510; neighbours 1 P at 1.57 Å, 1 Fe at 2.04 Å, 1 Li at 2.16 Å, 1 Ni at 2.22 Å
O ×1 at 0.1202 0.2974 0.4753; neighbours 1 P at 1.48 Å, 1 Ni at 1.96 Å
O ×1 at 0.3092 0.5417 0.1104; neighbours 1 P at 1.49 Å, 1 Ni at 1.97 Å
O ×1 at 0.5605 0.1032 0.3075; neighbours 1 P at 1.51 Å, 1 Li at 1.93 Å, 1 Ni at 2.04 Å
Volume 417.8 Å³ per formula unit, formation energy -85.62 eV per formula unit

---

### Ti5MnSn3
Space group P6_3/mcm (No. 193), 18 atoms in the conventional cell
Cell: a = 8.164 Å, c = 5.478 Å
Ti ×6 at 0.0000 0.7456 0.2500; neighbours 2 Mn at 2.49 Å, 5 Sn at 2.80–2.96 Å, 10 Ti at 3.38–3.60 Å
Ti ×4 at 0.6667 0.3333 0.0000; neighbours 8 Ti at 2.74–3.38 Å, 6 Sn at 2.87 Å
Mn ×2 at 0.0000 0.0000 0.0000; neighbours 6 Ti at 2.49 Å, 2 Mn at 2.74 Å, 6 Sn at 3.47 Å
Sn ×6 at 0.0000 0.3908 0.2500; neighbours 9 Ti at 2.80–2.96 Å, 2 Sn at 3.27 Å, 2 Mn at 3.47 Å
Volume 158.1 Å³ per formula unit, formation energy -3.50 eV per formula unit

---

### Mo3WTe6Se2
Space group P3m1 (No. 156), 12 atoms in the conventional cell
Cell: a = 3.446 Å, c = 36.628 Å
Te ×1 at 0.6667 0.3333 0.3365; neighbours 3 Mo at 2.70 Å
Te ×1 at 0.6667 0.3333 0.7024; neighbours 3 Mo at 2.70 Å
Te ×1 at 0.0000 0.0000 0.0445; neighbours 3 Mo at 2.70 Å
Te ×1 at 0.0000 0.0000 0.1443; neighbours 3 Mo at 2.70 Å
Te ×1 at 0.6667 0.3333 0.2366; neighbours 3 Mo at 2.70 Å
Te ×1 at 0.6667 0.3333 0.6026; neighbours 3 Mo at 2.70 Å
Mo ×1 at 0.6667 0.3333 0.0943; neighbours 6 Te at 2.70 Å, 6 Mo at 3.45 Å
Mo ×1 at 0.0000 0.0000 0.2865; neighbours 6 Te at 2.70 Å, 6 Mo at 3.45 Å
Mo ×1 at 0.0000 0.0000 0.6526; neighbours 6 Te at 2.70 Å, 6 Mo at 3.45 Å
W ×1 at 0.6667 0.3333 0.4695; neighbours 6 Se at 2.56 Å
Se ×1 at 0.0000 0.0000 0.4254; neighbours 3 W at 2.56 Å
Se ×1 at 0.0000 0.0000 0.5136; neighbours 3 W at 2.56 Å
Volume 376.7 Å³ per formula unit, formation energy -4.40 eV per formula unit